## Crystal structures (calculated, ±0.03 eV/atom)

AgHgSBr
Space group Pmma (No. 51), 16 atoms in the conventional cell
Cell: a = 9.637 Å, b = 4.655 Å, c = 9.372 Å
Ag ×4 at 0.9146 0.0000 0.2093; neighbours 2 S at 2.52 Å, 2 Br at 2.68–2.95 Å
Hg ×2 at 0.2500 0.5000 0.2295; neighbours 2 S at 2.36 Å, 2 Br at 3.04 Å
Hg ×2 at 0.5000 0.5000 0.5000; neighbours 2 S at 2.35 Å, 4 Br at 3.36 Å
S ×4 at 0.4944 0.5000 0.2491; neighbours 2 Hg at 2.35 Å, 2 Ag at 2.52 Å
Br ×2 at 0.2500 0.0000 0.0209; neighbours 2 Ag at 2.68 Å, 2 Hg at 3.04 Å
Br ×2 at 0.2500 0.0000 0.5247; neighbours 2 Ag at 2.95 Å, 4 Hg at 3.36 Å
Volume 105.1 Å³ per formula unit, formation energy -0.378 eV/atom

Ag15S5I4Br
Space group P1 (No. 1), 25 atoms in the conventional cell
Cell: a = 6.838 Å, b = 8.392 Å, c = 10.800 Å, α = 74.86 °, β = 71.65 °, γ = 89.81 °
Ag ×1 at 0.8255 0.7412 0.8831; neighbours 2 S at 2.49–2.51 Å, 3 I at 3.16–3.62 Å, 1 Br at 3.18 Å
Ag ×1 at 0.2795 0.3687 0.0564; neighbours 2 S at 2.53–2.57 Å, 2 I at 2.93–3.09 Å
Ag ×1 at 0.6641 0.9434 0.2428; neighbours 2 S at 2.51–2.53 Å, 1 Br at 2.84 Å, 2 I at 3.41–3.56 Å
Ag ×1 at 0.0636 0.5519 0.4620; neighbours 2 S at 2.52–2.57 Å, 2 I at 2.98–3.21 Å
Ag ×1 at 0.4736 0.1688 0.6644; neighbours 2 S at 2.53–2.56 Å, 2 I at 2.97–3.05 Å
Ag ×1 at 0.5007 0.9569 0.0067; neighbours 2 S at 2.46–2.48 Å, 1 I at 3.10 Å, 1 Br at 3.42 Å
Ag ×1 at 0.9542 0.5400 0.2147; neighbours 2 S at 2.52–2.56 Å, 2 I at 3.00–3.10 Å
Ag ×1 at 0.3547 0.1227 0.4230; neighbours 2 S at 2.56–2.59 Å, 2 I at 2.90–3.10 Å
Ag ×1 at 0.7560 0.7438 0.6113; neighbours 2 S at 2.55–2.57 Å, 2 I at 2.99–3.05 Å
Ag ×1 at 0.1326 0.3345 0.8179; neighbours 2 S at 2.50–2.54 Å, 1 Br at 2.90 Å, 2 I at 3.27–3.66 Å
Ag ×1 at 0.8588 0.1073 0.7544; neighbours 2 S at 2.52–2.56 Å, 1 Br at 3.00 Å, 1 I at 3.06 Å
Ag ×1 at 0.2328 0.7295 0.9373; neighbours 2 S at 2.52 Å, 1 Br at 2.87 Å, 2 I at 3.36–3.52 Å
Ag ×1 at 0.6554 0.3128 0.1635; neighbours 2 S at 2.53–2.57 Å, 2 I at 2.99–3.03 Å
Ag ×1 at 0.0502 0.9187 0.3354; neighbours 2 S at 2.49–2.52 Å, 2 I at 2.99–3.33 Å
Ag ×1 at 0.4448 0.5246 0.5507; neighbours 2 S at 2.53–2.58 Å, 2 I at 2.93–3.17 Å
S ×1 at 0.7722 0.6939 0.3838; neighbours 6 Ag at 2.51–2.57 Å
S ×1 at 0.1734 0.2885 0.5877; neighbours 6 Ag at 2.52–2.58 Å
S ×1 at 0.5688 0.8940 0.7855; neighbours 6 Ag at 2.48–2.56 Å
S ×1 at 0.9706 0.4891 0.9886; neighbours 6 Ag at 2.49–2.57 Å
S ×1 at 0.3715 0.0973 0.1862; neighbours 6 Ag at 2.46–2.59 Å
I ×1 at 0.4086 0.6016 0.2014; neighbours 8 Ag at 2.98–3.61 Å
I ×1 at 0.8085 0.1993 0.4038; neighbours 6 Ag at 2.97–3.41 Å
I ×1 at 0.1976 0.7980 0.6095; neighbours 7 Ag at 2.90–3.52 Å
I ×1 at 0.6124 0.4044 0.7990; neighbours 8 Ag at 2.93–3.66 Å
Br ×1 at 0.0021 0.0021 0.9971; neighbours 6 Ag at 2.84–3.42 Å
Volume 565.7 Å³ per formula unit, formation energy -0.182 eV/atom

K2AgInBr6
Space group Fm-3m (No. 225), 40 atoms in the conventional cell
Cell: a = 10.807 Å
K ×8 at 0.7500 0.7500 0.7500; neighbours 12 Br at 3.82 Å
In ×4 at 0.5000 0.5000 0.0000; neighbours 6 Br at 2.64 Å
Ag ×4 at 0.5000 0.0000 0.0000; neighbours 6 Br at 2.76 Å
Br ×24 at 0.2442 0.0000 0.0000; neighbours 1 In at 2.64 Å, 1 Ag at 2.76 Å, 4 K at 3.82 Å
Volume 315.5 Å³ per formula unit, formation energy -1.252 eV/atom
Same arrangement of atoms: Sr2CrWO6, Rb2NaGaBr6, Ca2TiSiO6, NaTl2RhF6

AgIn2S3Br
Space group R-3m (No. 166), 42 atoms in the conventional cell
Cell: a = 7.786 Å, c = 18.510 Å
In ×3 at 0.6667 0.3333 0.3333; neighbours 6 S at 2.63 Å
In ×9 at 0.8333 0.1667 0.1667; neighbours 4 S at 2.56 Å, 2 Br at 2.85 Å
Ag ×6 at 0.3333 0.6667 0.2488; neighbours 3 S at 2.48 Å, 1 Br at 2.90 Å
S ×18 at 0.1493 0.8507 0.0910; neighbours 1 Ag at 2.48 Å, 3 In at 2.56–2.63 Å
Br ×6 at 0.3333 0.6667 0.9280; neighbours 3 In at 2.85 Å, 1 Ag at 2.90 Å
Volume 162.0 Å³ per formula unit, formation energy -0.689 eV/atom
Same arrangement of atoms: AgIn2Se3Br, AgIn2Se3I

KAgBr3
Space group P-1 (No. 2), 10 atoms in the conventional cell
Cell: a = 7.150 Å, b = 7.174 Å, c = 7.683 Å, α = 90.07 °, β = 115.63 °, γ = 119.66 °
K ×2 at 0.4606 0.2273 0.2272; neighbours 9 Br at 3.23–3.80 Å
Ag ×1 at 0.0000 0.5000 0.0000; neighbours 6 Br at 2.50–3.07 Å
Ag ×1 at 0.0000 0.0000 0.5000; neighbours 6 Br at 2.52–2.86 Å
Br ×2 at 0.0855 0.7881 0.8122; neighbours 2 Ag at 2.50–2.85 Å, 3 K at 3.39–3.73 Å
Br ×2 at 0.4641 0.2264 0.6494; neighbours 2 Ag at 2.52–3.07 Å, 3 K at 3.23–3.74 Å
Br ×2 at 0.9040 0.6935 0.1863; neighbours 2 Ag at 2.50–2.86 Å, 3 K at 3.39–3.80 Å
Volume 148.4 Å³ per formula unit, formation energy -0.939 eV/atom

K2AgMoBr6
Space group Fm-3m (No. 225), 40 atoms in the conventional cell
Cell: a = 10.683 Å
K ×8 at 0.7500 0.2500 0.2500; neighbours 12 Br at 3.78 Å
Ag ×4 at 0.5000 0.0000 0.0000; neighbours 6 Br at 2.77 Å
Mo ×4 at 0.0000 0.0000 0.0000; neighbours 6 Br at 2.57 Å
Br ×24 at 0.7410 0.0000 0.5000; neighbours 1 Mo at 2.57 Å, 1 Ag at 2.77 Å, 4 K at 3.78 Å
Volume 304.8 Å³ per formula unit, formation energy -1.114 eV/atom
Same arrangement of atoms: Eu2HfZrO6, Ba2BiSbO6, Cs2LiCeI6, NiLa2TiO6